# Relaxed crystal structures (computed, machine-learned potential, ±0.05 eV/atom)

### AlPO4
Space group C2/c (No. 15), 192 atoms in the conventional cell
Cell: a = 22.607 Å, b = 13.757 Å, c = 14.064 Å, β = 99.14 °
Al ×8 at 0.7599 0.3866 0.5625; neighbours 4 O at 1.73 Å
Al ×8 at 0.1658 0.2026 0.4029; neighbours 4 O at 1.72–1.74 Å
Al ×8 at 0.6631 0.6094 0.6962; neighbours 4 O at 1.72–1.74 Å
Al ×8 at 0.0698 0.1124 0.0064; neighbours 4 O at 1.72–1.74 Å
P ×8 at 0.9313 0.8827 0.4916; neighbours 4 O at 1.52 Å
P ×8 at 0.2388 0.3907 0.4397; neighbours 4 O at 1.52 Å
P ×8 at 0.8348 0.7985 0.1008; neighbours 4 O at 1.52 Å
P ×8 at 0.6622 0.3856 0.6982; neighbours 4 O at 1.51 Å
O ×8 at 0.3386 0.4897 0.7647; neighbours 1 P at 1.53 Å, 1 Al at 1.74 Å
O ×8 at 0.1857 0.3223 0.4304; neighbours 1 P at 1.52 Å, 1 Al at 1.73 Å
O ×8 at 0.2808 0.6320 0.3443; neighbours 1 P at 1.52 Å, 1 Al at 1.74 Å
O ×8 at 0.4274 0.4893 0.5203; neighbours 1 P at 1.53 Å, 1 Al at 1.74 Å
O ×8 at 0.2800 0.3743 0.5353; neighbours 1 P at 1.53 Å, 1 Al at 1.74 Å
O ×8 at 0.8960 0.8222 0.0751; neighbours 1 P at 1.52 Å, 1 Al at 1.73 Å
O ×8 at 0.8200 0.3072 0.5753; neighbours 1 P at 1.52 Å, 1 Al at 1.73 Å
O ×8 at 0.9023 0.8205 0.5603; neighbours 1 P at 1.52 Å, 1 Al at 1.73 Å
O ×8 at 0.2156 0.4944 0.4367; neighbours 1 P at 1.52 Å, 1 Al at 1.73 Å
O ×8 at 0.7127 0.3652 0.4543; neighbours 1 P at 1.53 Å, 1 Al at 1.74 Å
O ×8 at 0.9962 0.8516 0.4981; neighbours 1 P at 1.52 Å, 1 Al at 1.72 Å
O ×8 at 0.8925 0.8678 0.8780; neighbours 1 P at 1.52 Å, 1 Al at 1.73 Å
O ×8 at 0.8394 0.1844 0.2194; neighbours 1 P at 1.51 Å, 1 Al at 1.72 Å
O ×8 at 0.8361 0.1874 0.7080; neighbours 1 P at 1.52 Å, 1 Al at 1.72 Å
O ×8 at 0.2734 0.6275 0.8567; neighbours 1 P at 1.53 Å, 1 Al at 1.74 Å
O ×8 at 0.8999 0.1317 0.8885; neighbours 1 P at 1.52 Å, 1 Al at 1.73 Å
Volume 135.0 Å³ per formula unit, formation energy -2.981 eV/atom

---

### Li7Nb8O24
Space group P1 (No. 1), 39 atoms in the conventional cell
Cell: a = 5.157 Å, b = 8.829 Å, c = 9.674 Å, α = 72.76 °, β = 89.83 °, γ = 89.81 °
Li ×1 at 0.9961 0.1498 0.5665; neighbours 6 O at 2.00–2.36 Å
Li ×1 at 0.9895 0.6517 0.0568; neighbours 6 O at 2.03–2.30 Å
Li ×1 at 0.9991 0.3993 0.8050; neighbours 6 O at 2.01–2.25 Å
Li ×1 at 0.4986 0.6416 0.5579; neighbours 6 O at 2.01–2.30 Å
Li ×1 at 0.9963 0.8946 0.3002; neighbours 6 O at 2.04–2.21 Å
Li ×1 at 0.5171 0.3979 0.3195; neighbours 6 O at 1.97–2.47 Å
Li ×1 at 0.5036 0.8984 0.8109; neighbours 6 O at 1.97–2.36 Å
Nb ×1 at 0.0029 0.5088 0.4807; neighbours 6 O at 1.86–2.14 Å
Nb ×1 at 0.5124 0.0008 0.4807; neighbours 6 O at 1.83–2.17 Å
Nb ×1 at 0.4968 0.5120 0.9726; neighbours 6 O at 1.85–2.17 Å
Nb ×1 at 0.9994 0.7620 0.7284; neighbours 6 O at 1.85–2.16 Å
Nb ×1 at 0.0018 0.0138 0.9744; neighbours 6 O at 1.84–2.18 Å
Nb ×1 at 0.4985 0.2565 0.7319; neighbours 6 O at 1.87–2.11 Å
Nb ×1 at 0.4980 0.7582 0.2267; neighbours 6 O at 1.81–2.17 Å
Nb ×1 at 0.0369 0.2569 0.2397; neighbours 6 O at 1.83–2.19 Å
O ×1 at 0.3132 0.1899 0.3832; neighbours 2 Nb at 1.95 Å, 2 Li at 2.05–2.36 Å
O ×1 at 0.1848 0.4418 0.1289; neighbours 2 Nb at 1.83–2.17 Å, 2 Li at 2.04–2.47 Å
O ×1 at 0.0922 0.1185 0.1346; neighbours 2 Nb at 1.83–2.08 Å, 1 Li at 2.20 Å
O ×1 at 0.3037 0.6929 0.8799; neighbours 2 Nb at 1.87–2.11 Å, 2 Li at 2.02–2.30 Å
O ×1 at 0.3706 0.3701 0.8815; neighbours 2 Nb at 1.85–2.09 Å, 1 Li at 2.04 Å
O ×1 at 0.1855 0.9396 0.6285; neighbours 2 Nb at 1.85–2.17 Å, 2 Li at 2.02–2.36 Å
O ×1 at 0.3155 0.0586 0.8775; neighbours 2 Nb at 1.85–2.11 Å, 1 Li at 1.97 Å
O ×1 at 0.1245 0.6171 0.6348; neighbours 2 Nb at 1.88–2.09 Å, 2 Li at 2.05–2.23 Å
O ×1 at 0.8144 0.1906 0.8755; neighbours 2 Nb at 1.84–2.11 Å, 1 Li at 2.01 Å
O ×1 at 0.1822 0.3122 0.6350; neighbours 2 Nb at 1.87–2.13 Å, 2 Li at 2.00–2.22 Å
O ×1 at 0.6931 0.4356 0.6335; neighbours 2 Nb at 1.88–2.14 Å, 2 Li at 2.01–2.25 Å
O ×1 at 0.3734 0.8667 0.3812; neighbours 2 Nb at 1.88–2.10 Å, 2 Li at 2.08–2.30 Å
O ×1 at 0.6221 0.1147 0.6333; neighbours 2 Nb at 1.89–2.10 Å, 2 Li at 2.03–2.24 Å
O ×1 at 0.3208 0.5589 0.3859; neighbours 2 Nb at 1.87–2.17 Å, 2 Li at 2.00–2.21 Å
O ×1 at 0.8053 0.6848 0.3849; neighbours 2 Nb at 1.86–2.17 Å, 2 Li at 2.04–2.25 Å
O ×1 at 0.1854 0.8122 0.1301; neighbours 2 Nb at 1.85–2.18 Å, 2 Li at 2.04–2.21 Å
O ×1 at 0.8782 0.3618 0.3888; neighbours 2 Nb at 1.89–2.09 Å, 2 Li at 1.97–2.22 Å
O ×1 at 0.7058 0.9215 0.1324; neighbours 2 Nb at 1.81–2.14 Å, 1 Li at 2.17 Å
O ×1 at 0.8185 0.0595 0.3830; neighbours 2 Nb at 1.83–2.19 Å, 2 Li at 2.07–2.34 Å
O ×1 at 0.6252 0.6034 0.1370; neighbours 2 Nb at 1.94–2.09 Å, 2 Li at 2.03–2.20 Å
O ×1 at 0.6781 0.3286 0.1451; neighbours 2 Nb at 2.08–2.16 Å, 1 Li at 2.12 Å
O ×1 at 0.8708 0.8658 0.8826; neighbours 2 Nb at 1.91–2.08 Å, 2 Li at 2.01–2.21 Å
O ×1 at 0.8158 0.5617 0.8804; neighbours 2 Nb at 1.86–2.16 Å, 2 Li at 2.02–2.27 Å
O ×1 at 0.6742 0.8107 0.6320; neighbours 2 Nb at 1.91–2.05 Å, 2 Li at 2.05–2.27 Å
Volume 420.7 Å³ per formula unit, formation energy -2.709 eV/atom

---

### Lu2CoIr
Space group Fm-3m (No. 225), 16 atoms in the conventional cell
Cell: a = 6.599 Å
Lu ×8 at 0.7500 0.7500 0.2500; neighbours 4 Ir at 2.86 Å, 4 Co at 2.86 Å, 18 Lu at 3.30–4.67 Å
Co ×4 at 0.0000 0.5000 0.0000; neighbours 8 Lu at 2.86 Å, 6 Ir at 3.30 Å
Ir ×4 at 0.5000 0.5000 0.0000; neighbours 8 Lu at 2.86 Å, 6 Co at 3.30 Å
Volume 71.9 Å³ per formula unit, formation energy -0.624 eV/atom

---

### FeTiO3
Space group Cmcm (No. 63), 20 atoms in the conventional cell
Cell: a = 5.312 Å, b = 10.290 Å, c = 5.327 Å
Ti ×4 at 0.0000 0.9352 0.2500; neighbours 5 O at 1.71–1.96 Å
Fe ×4 at 0.5000 0.9151 0.7500; neighbours 5 O at 1.90–2.11 Å
O ×8 at 0.2385 0.0000 0.5000; neighbours 2 Ti at 1.96 Å, 2 Fe at 2.11 Å
O ×4 at 0.0000 0.2307 0.7500; neighbours 1 Ti at 1.71 Å, 1 Fe at 1.90 Å
Volume 72.8 Å³ per formula unit, formation energy -2.480 eV/atom

---

### NdIO
Space group R-3m (No. 166), 18 atoms in the conventional cell
Cell: a = 4.016 Å, c = 32.413 Å
Nd ×6 at 0.6667 0.3333 0.5449; neighbours 4 O at 2.33–2.39 Å, 3 I at 3.20 Å
I ×6 at 0.0000 0.0000 0.3871; neighbours 3 Nd at 3.20 Å
O ×6 at 0.6667 0.3333 0.4731; neighbours 4 Nd at 2.33–2.39 Å
Volume 75.5 Å³ per formula unit, formation energy -2.918 eV/atom

---

### MnAuSb
Space group F-43m (No. 216), 12 atoms in the conventional cell
Cell: a = 6.380 Å
Mn ×4 at 0.2500 0.2500 0.7500; neighbours 4 Au at 2.76 Å, 6 Sb at 3.19 Å
Sb ×4 at 0.7500 0.2500 0.7500; neighbours 4 Au at 2.76 Å, 6 Mn at 3.19 Å
Au ×4 at 0.0000 0.0000 0.5000; neighbours 4 Mn at 2.76 Å, 4 Sb at 2.76 Å
Volume 64.9 Å³ per formula unit, formation energy -0.154 eV/atom

---

### Li2MnWO6
Space group R3 (No. 146), 30 atoms in the conventional cell
Cell: a = 4.964 Å, c = 13.185 Å
Li ×3 at 0.3333 0.6667 0.9582; neighbours 6 O at 1.99–2.18 Å
Li ×3 at 0.0000 0.0000 0.7806; neighbours 6 O at 1.96–2.29 Å
Mn ×3 at 0.3333 0.6667 0.6705; neighbours 6 O at 1.83–1.97 Å
W ×3 at 0.6667 0.3333 0.8381; neighbours 6 O at 1.84–1.99 Å
O ×9 at 0.3835 0.0038 0.7419; neighbours 1 Mn at 1.83 Å, 2 Li at 1.96–2.18 Å, 1 W at 1.99 Å
O ×9 at 0.7166 0.0431 0.9097; neighbours 1 W at 1.84 Å, 1 Mn at 1.97 Å, 2 Li at 1.99–2.29 Å
Volume 93.8 Å³ per formula unit, formation energy -2.170 eV/atom

---

### Ba2MgMo2O8
Space group P1 (No. 1), 13 atoms in the conventional cell
Cell: a = 5.703 Å, b = 5.894 Å, c = 6.791 Å, α = 104.72 °, β = 111.53 °, γ = 93.38 °
Ba ×1 at 0.6182 0.8668 0.7433; neighbours 8 O at 2.59–2.96 Å
Ba ×1 at 0.3295 0.1261 0.2212; neighbours 8 O at 2.67–3.06 Å
Mg ×1 at 0.7407 0.3921 0.8434; neighbours 5 O at 1.97–2.13 Å
Mo ×1 at 0.1535 0.4244 0.7125; neighbours 5 O at 1.73–2.08 Å
Mo ×1 at 0.8408 0.6051 0.3016; neighbours 5 O at 1.77–2.27 Å
O ×1 at 0.0248 0.2171 0.8436; neighbours 1 Mo at 1.94 Å, 1 Mg at 1.97 Å, 2 Ba at 2.72–2.77 Å
O ×1 at 0.3322 0.6768 0.9249; neighbours 1 Mo at 1.73 Å, 2 Ba at 2.72–2.90 Å
O ×1 at 0.1782 0.5536 0.4618; neighbours 2 Mo at 1.92–2.08 Å, 2 Ba at 2.74–2.99 Å
O ×1 at 0.6900 0.8435 0.3841; neighbours 1 Mo at 1.77 Å, 2 Ba at 2.59–2.81 Å
O ×1 at 0.9010 0.7044 0.0745; neighbours 1 Mo at 1.91 Å, 1 Mg at 1.99 Å, 2 Ba at 2.68–3.06 Å
O ×1 at 0.6801 0.3062 0.0994; neighbours 1 Mo at 1.87 Å, 1 Mg at 2.07 Å, 2 Ba at 2.69–2.96 Å
O ×1 at 0.7972 0.4691 0.5722; neighbours 2 Mo at 1.97–2.27 Å, 1 Mg at 2.13 Å, 2 Ba at 2.77–3.02 Å
O ×1 at 0.3803 0.2197 0.6425; neighbours 1 Mo at 1.92 Å, 1 Mg at 2.03 Å, 2 Ba at 2.65–2.67 Å
Volume 202.4 Å³ per formula unit, formation energy -2.502 eV/atom